## Relaxed crystal structures (computed, ±1.2 kcal/mol per atom)

Er8CoGa3
Space group P6_3mc (No. 186), 24 atoms in the conventional cell
Cell: a = 9.874 Å, c = 6.743 Å
Er ×2 at 0.0000 0.0000 0.7697; neighbours 6 Ga at 3.21–3.34 Å, 8 Er at 3.31–3.49 Å
Er ×6 at 0.8275 0.6550 0.4923; neighbours 1 Co at 2.79 Å, 4 Ga at 2.90–3.69 Å, 11 Er at 3.26–4.48 Å
Er ×2 at 0.6667 0.3333 0.1691; neighbours 1 Co at 2.63 Å, 3 Ga at 3.02 Å, 9 Er at 3.39–3.54 Å
Er ×6 at 0.5344 0.0687 0.7940; neighbours 2 Co at 2.76–3.88 Å, 4 Ga at 3.11–3.63 Å, 10 Er at 3.26–3.92 Å
Ga ×6 at 0.8359 0.6717 0.0387; neighbours 11 Er at 2.90–3.69 Å
Co ×2 at 0.6667 0.3333 0.5592; neighbours 10 Er at 2.63–3.88 Å
Volume 284.7 Å³ per formula unit, formation energy -125 kcal/mol
Same arrangement of atoms: Er8CoIn3, Ho8CoIn3, Y8CoIn3, Lu8CoIn3

NaMnCAsO7
Space group P1 (No. 1), 22 atoms in the conventional cell
Cell: a = 5.076 Å, b = 6.143 Å, c = 9.408 Å, α = 84.52 °, β = 88.20 °, γ = 87.28 °
Na ×1 at 0.7644 0.5545 0.2044; neighbours 6 O at 2.24–3.02 Å
Na ×1 at 0.1559 0.0505 0.8277; neighbours 4 O at 2.25–2.53 Å
Mn ×1 at 0.2380 0.2573 0.3413; neighbours 6 O at 1.87–1.91 Å, 1 C at 2.35 Å
Mn ×1 at 0.7824 0.7297 0.6568; neighbours 6 O at 1.87–1.91 Å, 1 C at 2.35 Å
As ×1 at 0.2947 0.7419 0.4408; neighbours 4 O at 1.67–1.69 Å
As ×1 at 0.7235 0.2529 0.5593; neighbours 4 O at 1.67 Å
C ×1 at 0.3462 0.2421 0.0978; neighbours 3 O at 1.21–1.33 Å, 1 Mn at 2.35 Å
C ×1 at 0.6401 0.7464 0.8955; neighbours 3 O at 1.21–1.32 Å, 1 Mn at 2.35 Å
O ×1 at 0.5620 0.7399 0.0190; neighbours 1 C at 1.21 Å, 1 Na at 2.24 Å
O ×1 at 0.1095 0.2896 0.1521; neighbours 1 C at 1.32 Å, 1 Mn at 1.90 Å, 1 Na at 2.41 Å
O ×1 at 0.5144 0.2139 0.2040; neighbours 1 C at 1.33 Å, 1 Mn at 1.90 Å, 1 Na at 2.50 Å
O ×1 at 0.1518 0.9641 0.3522; neighbours 1 As at 1.68 Å, 1 Mn at 1.87 Å
O ×1 at 0.3139 0.5580 0.3172; neighbours 1 As at 1.69 Å, 1 Mn at 1.90 Å, 2 Na at 2.49–3.02 Å
O ×1 at 0.8952 0.3418 0.4120; neighbours 1 As at 1.67 Å, 1 Mn at 1.91 Å, 1 Na at 2.34 Å
O ×1 at 0.6125 0.7726 0.4797; neighbours 1 As at 1.69 Å, 1 Mn at 1.89 Å
O ×1 at 0.4111 0.2087 0.5184; neighbours 1 As at 1.68 Å, 1 Mn at 1.90 Å
O ×1 at 0.1216 0.6522 0.5867; neighbours 1 As at 1.67 Å, 1 Mn at 1.88 Å
O ×1 at 0.8715 0.0287 0.6440; neighbours 1 As at 1.68 Å, 1 Mn at 1.90 Å, 1 Na at 2.30 Å
O ×1 at 0.7119 0.4323 0.6842; neighbours 1 As at 1.68 Å, 1 Mn at 1.87 Å
O ×1 at 0.4913 0.7907 0.7827; neighbours 1 C at 1.32 Å, 1 Mn at 1.91 Å, 1 Na at 2.34 Å
O ×1 at 0.8873 0.7112 0.8513; neighbours 1 C at 1.32 Å, 1 Mn at 1.91 Å, 1 Na at 2.53 Å
O ×1 at 0.4006 0.2254 0.9729; neighbours 1 C at 1.21 Å, 1 Na at 2.25 Å
Volume 145.8 Å³ per formula unit, formation energy -421 kcal/mol

CuUMo12O54
Space group P-1 (No. 2), 68 atoms in the conventional cell
Cell: a = 10.032 Å, b = 10.034 Å, c = 10.109 Å, α = 81.35 °, β = 86.55 °, γ = 85.24 °
U ×1 at 0.0000 0.0000 0.0000; neighbours 12 O at 2.32–2.60 Å
Cu ×1 at 0.5000 0.5000 0.5000; neighbours 4 O at 2.02 Å
Mo ×2 at 0.1538 0.0554 0.6708; neighbours 6 O at 1.68–2.29 Å
Mo ×2 at 0.6769 0.1591 0.0356; neighbours 6 O at 1.68–2.31 Å
Mo ×2 at 0.0391 0.6644 0.1597; neighbours 6 O at 1.68–2.27 Å
Mo ×2 at 0.8330 0.0484 0.7013; neighbours 6 O at 1.69–2.30 Å
Mo ×2 at 0.7092 0.8318 0.0296; neighbours 6 O at 1.68–2.33 Å
Mo ×2 at 0.0270 0.7171 0.8322; neighbours 6 O at 1.68–2.30 Å
O ×2 at 0.3546 0.2155 0.1051; neighbours 1 Mo at 1.69 Å
O ×2 at 0.1094 0.3366 0.2270; neighbours 1 Mo at 1.69 Å
O ×2 at 0.2356 0.0840 0.3455; neighbours 1 Mo at 1.69 Å
O ×2 at 0.3350 0.2828 0.8392; neighbours 1 Mo at 1.68 Å
O ×2 at 0.8440 0.3219 0.2727; neighbours 1 Mo at 1.68 Å
O ×2 at 0.2702 0.8142 0.3492; neighbours 1 Mo at 1.69 Å
O ×2 at 0.2045 0.9796 0.1000; neighbours 3 Mo at 2.00–2.33 Å, 1 U at 2.32 Å
O ×2 at 0.0987 0.2116 0.9904; neighbours 3 Mo at 1.95–2.30 Å, 1 U at 2.40 Å
O ×2 at 0.9893 0.0864 0.2057; neighbours 3 Mo at 1.95–2.30 Å, 1 U at 2.36 Å
O ×2 at 0.4445 0.0078 0.9547; neighbours 1 O at 1.47 Å, 2 Mo at 2.14 Å
O ×2 at 0.9530 0.4471 0.0051; neighbours 1 O at 1.47 Å, 2 Mo at 2.14–2.15 Å
O ×2 at 0.0113 0.9273 0.4338; neighbours 2 Mo at 2.00–2.02 Å
O ×2 at 0.2178 0.0210 0.8590; neighbours 3 Mo at 2.02–2.18 Å, 1 U at 2.54 Å
O ×2 at 0.8561 0.2253 0.0131; neighbours 3 Mo at 1.96–2.18 Å, 1 U at 2.60 Å
O ×2 at 0.0140 0.8436 0.2108; neighbours 3 Mo at 1.94–2.27 Å, 1 U at 2.45 Å
O ×2 at 0.4037 0.7535 0.0954; neighbours 1 Mo at 1.69 Å
O ×2 at 0.0860 0.4197 0.7561; neighbours 1 Mo at 1.69 Å
O ×2 at 0.7519 0.0669 0.3962; neighbours 1 Mo at 1.68 Å
O ×2 at 0.3854 0.7736 0.8292; neighbours 1 Mo at 1.68 Å
O ×2 at 0.8195 0.4020 0.7666; neighbours 1 Mo at 1.68 Å
O ×2 at 0.7778 0.7985 0.3899; neighbours 1 Mo at 1.69 Å
O ×2 at 0.4900 0.2641 0.4480; neighbours 1 O at 1.20 Å
O ×2 at 0.4466 0.5454 0.3076; neighbours 1 O at 1.21 Å, 1 Cu at 2.02 Å
O ×2 at 0.3072 0.4989 0.5702; neighbours 1 O at 1.21 Å, 1 Cu at 2.02 Å
O ×2 at 0.7866 0.5015 0.4991; neighbours 1 O at 1.21 Å
O ×2 at 0.5110 0.8491 0.4924; neighbours 1 O at 1.20 Å
O ×2 at 0.5076 0.5178 0.7795; neighbours 1 O at 1.21 Å
Volume 1001.4 Å³ per formula unit, formation energy -2204 kcal/mol